# Crystal structures (calculated, ±3 kJ/mol per atom)

### K3NaP2O11
Space group P2_1/c (No. 14), 68 atoms in the conventional cell
Cell: a = 5.813 Å, b = 11.674 Å, c = 17.037 Å, β = 104.39 °
K ×4; neighbours 7 O at 2.61–3.53 Å
K ×4; neighbours 9 O at 2.60–3.43 Å
K ×4; neighbours 8 O at 2.68–3.08 Å
Na ×4; neighbours 6 O at 2.26–2.74 Å
P ×4; neighbours 4 O at 1.50–1.69 Å
P ×4; neighbours 4 O at 1.50–1.59 Å
O ×4; neighbours 1 P at 1.51 Å, 3 K at 2.64–2.87 Å
O ×4; neighbours 1 P at 1.52 Å, 1 Na at 2.38 Å, 2 K at 2.62–2.73 Å
O ×4; neighbours 1 P at 1.50 Å, 1 Na at 2.26 Å, 1 K at 2.70 Å
O ×4; neighbours 2 P at 1.59–1.69 Å, 1 K at 2.87 Å
O ×4; neighbours 1 P at 1.50 Å, 1 Na at 2.34 Å, 2 K at 2.60–2.73 Å
O ×4; neighbours 1 P at 1.50 Å, 1 Na at 2.30 Å, 2 K at 2.64–2.79 Å
O ×4; neighbours 1 O at 1.50 Å, 1 P at 1.59 Å, 2 K at 2.87–3.02 Å
O ×4; neighbours 1 O at 1.20 Å, 1 Na at 2.57 Å, 2 K at 3.11–3.53 Å
O ×4; neighbours 1 O at 1.21 Å, 1 Na at 2.74 Å, 3 K at 2.97–3.43 Å
O ×4; neighbours 1 O at 1.21 Å, 3 K at 2.94–3.08 Å
O ×4; neighbours 1 O at 1.50 Å, 3 K at 2.61–2.73 Å
Volume 280.0 Å³ per formula unit, formation energy -2995 kJ/mol

### BaCuGdS3
Space group Cmcm (No. 63), 24 atoms in the conventional cell
Cell: a = 4.017 Å, b = 13.401 Å, c = 10.232 Å
Ba ×4; neighbours 8 S at 3.11–3.53 Å
Gd ×4; neighbours 6 S at 2.71–2.77 Å
Cu ×4; neighbours 4 S at 2.35–2.41 Å
S ×8; neighbours 1 Cu at 2.35 Å, 2 Gd at 2.77 Å, 3 Ba at 3.21–3.53 Å
S ×4; neighbours 2 Cu at 2.41 Å, 2 Gd at 2.71 Å, 2 Ba at 3.11 Å
Volume 137.7 Å³ per formula unit, formation energy -1158 kJ/mol

# Crystal structures (±0.05 eV/atom)

Cu2La2O5
Space group Pbam (No. 55), 18 atoms in the conventional cell
Cell: a = 5.507 Å, b = 10.400 Å, c = 3.864 Å
La ×4 at 0.1829 0.8593 0.5000; neighbours 10 O at 2.44–2.96 Å
Cu ×4 at 0.2043 0.6046 0.0000; neighbours 5 O at 1.91–2.27 Å
O ×2 at 0.5000 0.5000 0.0000; neighbours 2 Cu at 1.96 Å, 4 La at 2.62 Å
O ×4 at 0.4204 0.7905 0.0000; neighbours 2 Cu at 1.91–2.27 Å, 4 La at 2.44–2.87 Å
O ×4 at 0.2162 0.6024 0.5000; neighbours 2 Cu at 1.93 Å, 4 La at 2.59–2.96 Å
Volume 110.6 Å³ per formula unit, formation energy -2.437 eV/atom

Li3Fe2P3O12
Space group P2_1/c (No. 14), 80 atoms in the conventional cell
Cell: a = 8.524 Å, b = 8.571 Å, c = 14.602 Å, β = 125.09 °
Li ×4 at 0.3791 0.9220 0.3029; neighbours 4 O at 1.90–2.09 Å
Li ×4 at 0.6871 0.6922 0.7630; neighbours 4 O at 1.94–2.12 Å
Li ×4 at 0.9753 0.7770 0.1793; neighbours 4 O at 1.94–1.96 Å
Fe ×4 at 0.3614 0.5295 0.6068; neighbours 6 O at 1.89–2.15 Å
Fe ×4 at 0.8613 0.4606 0.1072; neighbours 6 O at 1.88–2.08 Å
P ×4 at 0.7484 0.1185 0.3508; neighbours 4 O at 1.52–1.55 Å
P ×4 at 0.0463 0.3957 0.6489; neighbours 4 O at 1.50–1.54 Å
P ×4 at 0.4568 0.2516 0.9920; neighbours 4 O at 1.52–1.53 Å
O ×4 at 0.7408 0.8289 0.5652; neighbours 1 P at 1.53 Å, 1 Li at 1.94 Å, 1 Fe at 1.99 Å
O ×4 at 0.8318 0.4044 0.9737; neighbours 1 P at 1.52 Å, 1 Fe at 1.88 Å
O ×4 at 0.6794 0.2126 0.8163; neighbours 1 P at 1.53 Å, 1 Li at 1.90 Å, 1 Fe at 2.07 Å
O ×4 at 0.4757 0.3763 0.5697; neighbours 1 P at 1.52 Å, 1 Fe at 1.89 Å
O ×4 at 0.0991 0.5889 0.1717; neighbours 1 P at 1.53 Å, 1 Li at 1.96 Å, 1 Fe at 2.00 Å
O ×4 at 0.5268 0.6908 0.6009; neighbours 1 P at 1.53 Å, 1 Li at 1.94 Å, 1 Fe at 2.01 Å
O ×4 at 0.7763 0.8826 0.8541; neighbours 1 P at 1.54 Å, 1 Li at 1.96 Å, 1 Fe at 2.02 Å
O ×4 at 0.3844 0.8698 0.4329; neighbours 1 P at 1.53 Å, 1 Li at 1.93 Å, 1 Fe at 1.98 Å
O ×4 at 0.9045 0.0198 0.7620; neighbours 1 P at 1.54 Å, 2 Li at 1.95–2.09 Å, 1 Fe at 2.08 Å
O ×4 at 0.9711 0.7339 0.8116; neighbours 1 P at 1.54 Å, 2 Li at 1.95–2.12 Å, 1 Fe at 2.07 Å
O ×4 at 0.1337 0.9435 0.9606; neighbours 1 P at 1.50 Å, 1 Fe at 1.90 Å
O ×4 at 0.4155 0.4990 0.2184; neighbours 1 P at 1.55 Å, 2 Li at 1.95–2.05 Å, 1 Fe at 2.15 Å
Volume 218.2 Å³ per formula unit, formation energy -2.420 eV/atom

Mn2CuSb
Space group F-43m (No. 216), 16 atoms in the conventional cell
Cell: a = 6.189 Å
Mn ×4 at 0.0000 0.0000 0.5000; neighbours 4 Mn at 2.68 Å, 4 Sb at 2.68 Å, 6 Cu at 3.09 Å
Mn ×4 at 0.7500 0.7500 0.7500; neighbours 4 Cu at 2.68 Å, 4 Mn at 2.68 Å, 6 Sb at 3.09 Å
Cu ×4 at 0.5000 0.5000 0.0000; neighbours 4 Sb at 2.68 Å, 10 Mn at 2.68–3.09 Å
Sb ×4 at 0.7500 0.7500 0.2500; neighbours 10 Mn at 2.68–3.09 Å, 4 Cu at 2.68 Å
Volume 59.3 Å³ per formula unit, formation energy 0.111 eV/atom

BiTc6O18
Space group P1 (No. 1), 50 atoms in the conventional cell
Cell: a = 7.124 Å, b = 7.234 Å, c = 15.827 Å, α = 77.48 °, β = 78.37 °, γ = 89.48 °
Tc ×1 at 0.0064 0.9530 0.0054; neighbours 6 O at 1.73–2.21 Å
Tc ×1 at 0.9904 0.4638 0.9880; neighbours 6 O at 1.69–2.21 Å
Tc ×1 at 0.3614 0.8494 0.3287; neighbours 6 O at 1.79–2.00 Å
Tc ×1 at 0.6512 0.1827 0.1535; neighbours 6 O at 1.80–1.99 Å
Tc ×1 at 0.7184 0.1602 0.6477; neighbours 6 O at 1.70–2.35 Å
Tc ×1 at 0.3500 0.3529 0.3298; neighbours 6 O at 1.85–2.03 Å
Tc ×1 at 0.5304 0.4922 0.4978; neighbours 6 O at 1.82–2.07 Å
Tc ×1 at 0.0390 0.5302 0.4884; neighbours 6 O at 1.81–2.28 Å
Tc ×1 at 0.6900 0.6364 0.6678; neighbours 6 O at 1.78–2.09 Å
Tc ×1 at 0.8228 0.8338 0.8363; neighbours 6 O at 1.84–1.99 Å
Tc ×1 at 0.3450 0.8286 0.8194; neighbours 6 O at 1.72–2.20 Å
Tc ×1 at 0.1373 0.1695 0.1783; neighbours 6 O at 1.76–2.10 Å
Bi ×1 at 0.4286 0.9420 0.5243; neighbours 5 O at 2.22–2.61 Å
Bi ×1 at 0.4124 0.5416 0.0370; neighbours 5 O at 2.19–2.68 Å
O ×1 at 0.5545 0.3166 0.2365; neighbours 2 Tc at 1.82–1.92 Å
O ×1 at 0.5026 0.7620 0.4258; neighbours 2 Tc at 1.99–2.07 Å, 1 Bi at 2.22 Å
O ×1 at 0.9098 0.6251 0.5868; neighbours 2 Tc at 1.83–1.90 Å
O ×1 at 0.5525 0.9585 0.2404; neighbours 2 Tc at 1.79–1.92 Å
O ×1 at 0.1053 0.8458 0.8008; neighbours 2 Tc at 1.79–1.98 Å
O ×1 at 0.3488 0.0719 0.3853; neighbours 2 Tc at 2.00–2.03 Å, 1 Bi at 2.38 Å
O ×1 at 0.8061 0.0416 0.7480; neighbours 2 Tc at 1.84–1.86 Å
O ×1 at 0.8433 0.9722 0.9289; neighbours 2 Tc at 1.82–1.97 Å
O ×1 at 0.2200 0.9554 0.9277; neighbours 2 Tc at 1.75–2.15 Å
O ×1 at 0.9317 0.2462 0.5805; neighbours 2 Tc at 1.70–2.28 Å
O ×1 at 0.5003 0.3760 0.4095; neighbours 2 Tc at 1.83–1.85 Å
O ×1 at 0.2538 0.4924 0.5360; neighbours 2 Tc at 1.83–1.94 Å
O ×1 at 0.6498 0.3753 0.6983; neighbours 2 Tc at 1.85–1.92 Å
O ×1 at 0.0217 0.2619 0.9500; neighbours 2 Tc at 1.69–2.21 Å
O ×1 at 0.4169 0.2296 0.1037; neighbours 2 Tc at 1.98–2.10 Å, 1 Bi at 2.28 Å
O ×1 at 0.7384 0.4126 0.0624; neighbours 2 Tc at 1.93–1.96 Å, 1 Bi at 2.57 Å
O ×1 at 0.1260 0.4052 0.0850; neighbours 2 Tc at 1.94–2.01 Å, 1 Bi at 2.19 Å
O ×1 at 0.1928 0.3180 0.2494; neighbours 2 Tc at 1.81–1.91 Å
O ×1 at 0.2439 0.5888 0.9318; neighbours 2 Tc at 1.98–2.20 Å, 1 Bi at 2.21 Å
O ×1 at 0.7998 0.6843 0.7529; neighbours 2 Tc at 1.78–1.91 Å
O ×1 at 0.8671 0.6082 0.9097; neighbours 2 Tc at 1.80–1.85 Å
O ×1 at 0.5429 0.7972 0.8863; neighbours 2 Tc at 1.91–1.99 Å, 1 Bi at 2.68 Å
O ×1 at 0.3641 0.6168 0.2986; neighbours 2 Tc at 1.84–1.86 Å
O ×1 at 0.7895 0.5232 0.4657; neighbours 2 Tc at 1.82–1.89 Å
O ×1 at 0.9704 0.7120 0.0492; neighbours 2 Tc at 1.73–2.21 Å
O ×1 at 0.1203 0.7595 0.4180; neighbours 2 Tc at 1.81–2.00 Å
O ×1 at 0.5157 0.6516 0.5857; neighbours 2 Tc at 1.96–1.98 Å, 1 Bi at 2.25 Å
O ×1 at 0.1960 0.9592 0.2523; neighbours 2 Tc at 1.81–1.90 Å
O ×1 at 0.7666 0.0365 0.0813; neighbours 2 Tc at 1.80–2.05 Å
O ×1 at 0.1168 0.0201 0.0884; neighbours 2 Tc at 1.81–1.99 Å
O ×1 at 0.8857 0.1650 0.2042; neighbours 2 Tc at 1.76–1.99 Å
O ×1 at 0.6712 0.9253 0.6164; neighbours 2 Tc at 1.92–2.09 Å, 1 Bi at 2.46 Å
O ×1 at 0.4391 0.0405 0.7517; neighbours 2 Tc at 1.72–2.35 Å
O ×1 at 0.5417 0.2398 0.5712; neighbours 2 Tc at 1.92–1.95 Å, 1 Bi at 2.61 Å
O ×1 at 0.1128 0.3694 0.4136; neighbours 2 Tc at 1.83–1.95 Å
O ×1 at 0.4313 0.6715 0.7513; neighbours 2 Tc at 1.76–2.09 Å
Volume 389.7 Å³ per formula unit, formation energy -1.221 eV/atom